# Relaxed crystal structure (calculated, machine-learned potential, ±3 kJ/mol per atom)

Ca3GeO
Space group Pm-3m (No. 221), 5 atoms in the conventional cell
Cell: a = 4.701 Å
Ca ×3 at 0.5000 0.5000 0.0000; neighbours 2 O at 2.35 Å, 4 Ge at 3.32 Å
Ge ×1 at 0.0000 0.0000 0.0000; neighbours 12 Ca at 3.32 Å
O ×1 at 0.5000 0.5000 0.5000; neighbours 6 Ca at 2.35 Å
Volume 103.9 Å³ per formula unit, formation energy -823 kJ/mol


# Relaxed crystal structures (±0.05 eV per atom)

### TaCo2Zn
Space group Fm-3m (No. 225), 16 atoms in the conventional cell
Cell: a = 5.894 Å
Ta ×4 at 0.0000 0.5000 0.5000
Zn ×4 at 0.0000 0.5000 0.0000
Co ×8 at 0.7500 0.7500 0.2500
Volume 51.2 Å³ per formula unit, formation energy -1.05 eV per formula unit

---

### Sr2MgGaSbO6
Space group P1 (No. 1), 11 atoms in the conventional cell
Cell: a = 5.915 Å, b = 5.936 Å, c = 6.039 Å, α = 115.46 °, β = 102.65 °, γ = 102.46 °
Sr ×1 at 0.6957 0.1756 0.3704
Sr ×1 at 0.4773 0.7763 0.6344
Mg ×1 at 0.9583 0.5899 0.1760
Ga ×1 at 0.1068 0.0501 0.1435
Sb ×1 at 0.4413 0.3926 0.9372
O ×1 at 0.1002 0.3864 0.3271
O ×1 at 0.2640 0.9080 0.3243
O ×1 at 0.7011 0.2742 0.8224
O ×1 at 0.7871 0.8200 0.0173
O ×1 at 0.6622 0.5677 0.3032
O ×1 at 0.3061 0.0592 0.9442
Volume 174.9 Å³ per formula unit, formation energy -28.00 eV per formula unit

---

### CrP4
Space group C2/c (No. 15), 20 atoms in the conventional cell
Cell: a = 5.178 Å, b = 10.719 Å, c = 5.702 Å, β = 110.42 °
Cr ×4 at 0.5000 0.4395 0.7500
P ×8 at 0.2260 0.2807 0.8095
P ×8 at 0.7264 0.0898 0.8224
Volume 74.2 Å³ per formula unit, formation energy -1.73 eV per formula unit

---

### Sr3CoLa2Fe4O15
Space group R-3m (No. 166), 75 atoms in the conventional cell
Cell: a = 5.422 Å, c = 33.170 Å
Sr ×3 at 0.3333 0.6667 0.1667
Sr ×6 at 0.0000 0.0000 0.3014
La ×6 at 0.0000 0.0000 0.0980
Fe ×6 at 0.3333 0.6667 0.0652
Fe ×6 at 0.6667 0.3333 0.1332
Co ×3 at 0.0000 0.0000 0.0000
O ×9 at 0.8333 0.6667 0.1667
O ×18 at 0.5054 0.0107 0.2991
O ×18 at 0.1660 0.3320 0.2329
Volume 281.5 Å³ per formula unit, formation energy -60.83 eV per formula unit

---

### Li5V6O5F19
Space group P1 (No. 1), 35 atoms in the conventional cell
Cell: a = 4.650 Å, b = 5.512 Å, c = 15.804 Å, α = 94.46 °, β = 93.50 °, γ = 91.12 °
Li ×1 at 0.5037 0.5303 0.5003
Li ×1 at 0.0723 0.1251 0.8223
Li ×1 at 0.9913 0.6538 0.1366
Li ×1 at 0.0413 0.0032 0.5133
Li ×1 at 0.9643 0.6204 0.8444
V ×1 at 0.4656 0.4308 0.9979
V ×1 at 0.0367 0.7299 0.3499
V ×1 at 0.9362 0.9611 0.9961
V ×1 at 0.5267 0.8889 0.6719
V ×1 at 0.5294 0.1848 0.3345
V ×1 at 0.0175 0.3901 0.6519
O ×1 at 0.3264 0.1038 0.7071
O ×1 at 0.2433 0.9704 0.3846
O ×1 at 0.7266 0.9608 0.3046
O ×1 at 0.7181 0.1558 0.9559
O ×1 at 0.7902 0.5775 0.6153
F ×1 at 0.2223 0.1966 0.0440
F ×1 at 0.2743 0.4785 0.3899
F ×1 at 0.7468 0.4481 0.3070
F ×1 at 0.3444 0.8150 0.5608
F ×1 at 0.1560 0.8982 0.8982
F ×1 at 0.1606 0.6756 0.2434
F ×1 at 0.8293 0.7320 0.4493
F ×1 at 0.6903 0.4553 0.0977
F ×1 at 0.7990 0.8621 0.7636
F ×1 at 0.2146 0.6905 0.0405
F ×1 at 0.8149 0.0795 0.6159
F ×1 at 0.8833 0.3617 0.7608
F ×1 at 0.2360 0.3970 0.8934
F ×1 at 0.8128 0.9324 0.1026
F ×1 at 0.2346 0.3114 0.5570
F ×1 at 0.6861 0.2349 0.4438
F ×1 at 0.2823 0.1961 0.2494
F ×1 at 0.3128 0.6107 0.7063
F ×1 at 0.7191 0.6620 0.9478
Volume 403.0 Å³ per formula unit, formation energy -102.85 eV per formula unit

---

### Fe3C
Space group P6_322 (No. 182), 8 atoms in the conventional cell
Cell: a = 4.653 Å, c = 4.327 Å
Fe ×6 at 0.0000 0.6806 0.5000
C ×2 at 0.6667 0.3333 0.7500
Volume 40.6 Å³ per formula unit, formation energy 0.46 eV per formula unit

---

### CaRu2Ge2
Space group I4/mmm (No. 139), 10 atoms in the conventional cell
Cell: a = 4.236 Å, c = 9.963 Å
Ca ×2 at 0.5000 0.5000 0.5000
Ge ×4 at 0.5000 0.5000 0.8677
Ru ×4 at 0.5000 0.0000 0.7500
Volume 89.4 Å³ per formula unit, formation energy -2.47 eV per formula unit

---

### KVHBP2O9
Space group P-1 (No. 2), 30 atoms in the conventional cell
Cell: a = 5.138 Å, b = 8.003 Å, c = 8.354 Å, α = 87.22 °, β = 80.16 °, γ = 86.32 °
K ×2 at 0.2798 0.6749 0.8896
V ×2 at 0.2648 0.1977 0.8081
B ×2 at 0.8756 0.7373 0.5532
P ×2 at 0.7828 0.9373 0.8145
P ×2 at 0.1995 0.5788 0.3018
H ×2 at 0.5278 0.8376 0.4942
O ×2 at 0.4482 0.6433 0.2021
O ×2 at 0.7063 0.8105 0.4409
O ×2 at 0.9462 0.8588 0.6591
O ×2 at 0.7591 0.8004 0.9490
O ×2 at 0.0291 0.4102 0.7931
O ×2 at 0.2729 0.3942 0.3470
O ×2 at 0.5070 0.9960 0.7819
O ×2 at 0.1265 0.6742 0.4616
O ×2 at 0.0630 0.9189 0.1484
Volume 168.8 Å³ per formula unit, formation energy -37.73 eV per formula unit